L3Sb5O12 (I-43m), L = La, Pr, Nd, Sm, Eu, Gd, Tb, Dy, Ho, Er, Tm and Lu (computed, machine-learned potential, ±0.03 eV per atom)

compound   a (Å)   volume per formula unit (Å³)  L–O distance (Å)  formation energy from the elements (eV per formula unit)
La3Sb5O12  11.102  342.1                         2.37              -48.58
Pr3Sb5O12  10.973  330.3                         2.32              -48.54
Nd3Sb5O12  10.930  326.4                         2.31              -48.71
Sm3Sb5O12  10.859  320.1                         2.28              -48.84
Eu3Sb5O12  10.837  318.2                         2.28              -46.20
Gd3Sb5O12  10.795  314.5                         2.26              -49.08
Tb3Sb5O12  10.763  311.7                         2.25              -49.40
Dy3Sb5O12  10.736  309.3                         2.24              -49.62
Ho3Sb5O12  10.702  306.4                         2.23              -49.81
Er3Sb5O12  10.676  304.2                         2.22              -49.95
Tm3Sb5O12  10.651  302.0                         2.21              -49.86
Lu3Sb5O12  10.602  297.9                         2.20              -49.69